## Relaxed crystal structure (calculated, ±3 kJ/mol per atom)

### Li15Fe15SiO32
Space group P1 (No. 1), 63 atoms in the conventional cell
Cell: a = 6.502 Å, b = 10.398 Å, c = 10.451 Å, α = 90.20 °, β = 90.13 °, γ = 90.10 °
Li: neighbours 4 O at 1.88–2.25 Å
Fe: neighbours 4 O at 1.82–1.95 Å
Si: neighbours 4 O at 1.62–1.65 Å
O: neighbours 1 to 2 Fe at 1.82–1.95 Å, 1 to 2 Li at 1.88–2.25 Å, 0 to 1 Si at 1.62–1.65 Å
Volume 706.7 Å³ per formula unit, formation energy -11884 kJ/mol